Relaxed crystal structures (calculated, machine-learned potential, ±0.05 eV/atom)

### HfCoP
Space group Pnma (No. 62), 12 atoms in the conventional cell
Cell: a = 6.247 Å, b = 3.652 Å, c = 7.090 Å
Hf ×4 at 0.0220 0.2500 0.8183
Co ×4 at 0.1400 0.2500 0.4379
P ×4 at 0.7713 0.2500 0.3826
Volume 40.4 Å³ per formula unit, formation energy -1.203 eV/atom

### HoMn12
Space group I4/mmm (No. 139), 26 atoms in the conventional cell
Cell: a = 8.496 Å, c = 4.700 Å
Ho ×2 at 0.5000 0.5000 0.5000
Mn ×8 at 0.7758 0.0000 0.5000
Mn ×8 at 0.2500 0.7500 0.7500
Mn ×8 at 0.6374 0.0000 0.0000
Volume 169.6 Å³ per formula unit, formation energy -0.016 eV/atom
Same arrangement of atoms: NdMn12, TbMn12, GdMn12, DyMn12

### H7N2I
Space group P1 (No. 1), 40 atoms in the conventional cell
Cell: a = 6.910 Å, b = 7.686 Å, c = 9.474 Å, α = 93.78 °, β = 90.07 °, γ = 91.38 °
H ×1 at 0.4684 0.5195 0.9837
H ×1 at 0.9599 0.0560 0.4969
H ×1 at 0.9866 0.9590 0.0100
H ×1 at 0.5411 0.5219 0.4939
H ×1 at 0.6439 0.2836 0.9384
H ×1 at 0.9308 0.2430 0.4066
H ×1 at 0.1591 0.2081 0.0579
H ×1 at 0.4386 0.2627 0.6059
H ×1 at 0.3476 0.6968 0.0509
H ×1 at 0.0483 0.8103 0.6037
H ×1 at 0.8676 0.7750 0.9414
H ×1 at 0.5538 0.7058 0.3996
H ×1 at 0.7389 0.4025 0.0707
H ×1 at 0.7406 0.1097 0.4279
H ×1 at 0.2575 0.0931 0.9265
H ×1 at 0.2678 0.3971 0.5717
H ×1 at 0.2506 0.5778 0.9126
H ×1 at 0.2329 0.9400 0.5798
H ×1 at 0.7650 0.8952 0.0734
H ×1 at 0.7553 0.5988 0.4277
H ×1 at 0.5522 0.2747 0.0959
H ×1 at 0.8352 0.2303 0.5663
H ×1 at 0.0651 0.2065 0.9001
H ×1 at 0.3590 0.2709 0.4443
H ×1 at 0.4446 0.7064 0.8914
H ×1 at 0.1423 0.8197 0.4469
H ×1 at 0.9544 0.7741 0.1050
H ×1 at 0.6467 0.7119 0.5614
I ×1 at 0.9439 0.5046 0.7520
I ×1 at 0.4702 0.9681 0.2454
I ×1 at 0.0538 0.5076 0.2577
I ×1 at 0.5783 0.9719 0.7519
N ×1 at 0.6107 0.3579 0.0275
N ×1 at 0.8658 0.1603 0.4738
N ×1 at 0.1288 0.1300 0.9695
N ×1 at 0.3932 0.3455 0.5339
N ×1 at 0.3773 0.6253 0.9590
N ×1 at 0.1061 0.8939 0.5353
N ×1 at 0.8935 0.8505 0.0330
N ×1 at 0.6246 0.6342 0.4703
Volume 125.5 Å³ per formula unit, formation energy -0.407 eV/atom

### ErNi4Cd
Space group F-43m (No. 216), 24 atoms in the conventional cell
Cell: a = 6.962 Å
Er ×4 at 0.0000 0.0000 0.5000
Cd ×4 at 0.2500 0.7500 0.2500
Ni ×16 at 0.1241 0.1241 0.1241
Volume 84.4 Å³ per formula unit, formation energy -0.379 eV/atom
Same arrangement of atoms: EuYAl4, DyHoAl4, HfZrMo4, LaGdAl4